# J5Pd2Bi (I4/mcm), J = Tb, Dy, Ho, Er, Tm and Lu (computed, from a machine-learned potential, ±0.05 eV per atom)

| compound | a (Å) | c (Å) | volume per formula unit (Å³) | J–Pd distance (Å) | formation energy (eV per formula unit) |
| --- | --- | --- | --- | --- | --- |
| Tb5Pd2Bi | 7.809 | 13.428 | 204.7 | 2.96 | -6.14 |
| Dy5Pd2Bi | 7.782 | 13.336 | 201.9 | 2.95 | -6.20 |
| Ho5Pd2Bi | 7.773 | 13.212 | 199.6 | 2.93 | -6.23 |
| Er5Pd2Bi | 7.749 | 13.170 | 197.7 | 2.92 | -6.23 |
| Tm5Pd2Bi | 7.726 | 13.152 | 196.2 | 2.92 | -6.22 |
| Lu5Pd2Bi | 7.634 | 13.127 | 191.2 | 2.90 | -6.07 |

* * *

# Polymorphs of PdBi (±7 meV/atom)

A) Cmc2_1, 41.1 Å³ per formula unit, energy above the lowest 18 meV/atom
   Bi: 7 Pd at 2.84–3.02 Å, 5 Bi at 3.51–3.62 Å
   Bi: 7 Pd at 2.86–2.90 Å, 4 Bi at 3.51–3.69 Å
   Bi: 7 Pd at 2.85–3.29 Å, 6 Bi at 3.51–3.69 Å
   Pd: 3 Pd at 2.84–2.99 Å, 7 Bi at 2.86–3.11 Å
   Pd: 3 Pd at 2.83–2.99 Å, 7 Bi at 2.84–3.29 Å
   Pd: 2 Pd at 2.83 Å, 7 Bi at 2.87–3.02 Å

B) P6_3/mmc, 43.5 Å³ per formula unit, energy above the lowest 0 meV/atom
   Bi: 6 Pd at 2.81 Å
   Pd: 6 Bi at 2.81 Å, 2 Pd at 2.84 Å

C) P2_1/c, 41.0 Å³ per formula unit, energy above the lowest 12 meV/atom
   Bi: 7 Pd at 2.81–3.42 Å, 5 Bi at 3.44–3.65 Å
   Bi: 7 Pd at 2.85–2.93 Å, 4 Bi at 3.44–3.61 Å
   Pd: 7 Bi at 2.81–3.42 Å, 3 Pd at 2.84–3.01 Å
   Pd: 3 Pd at 2.84–3.01 Å, 7 Bi at 2.86–3.03 Å